Crystal structure (calculated, ±0.03 eV per atom)

CaPrNbVO6
Space group F-43m (No. 216), 40 atoms in the conventional cell
Cell: a = 7.839 Å
Ca ×4 at 0.7500 0.7500 0.2500; neighbours 12 O at 2.77 Å
Pr ×4 at 0.7500 0.7500 0.7500; neighbours 12 O at 2.77 Å
Nb ×4 at 0.5000 0.5000 0.0000; neighbours 6 O at 1.96 Å
V ×4 at 0.5000 0.0000 0.0000; neighbours 6 O at 1.96 Å
O ×24 at 0.7505 0.5000 0.0000; neighbours 1 V at 1.96 Å, 1 Nb at 1.96 Å, 2 Ca at 2.77 Å, 2 Pr at 2.77 Å
Volume 120.4 Å³ per formula unit, formation energy -30.49 eV per formula unit